# Relaxed crystal structure (computed, ±1.2 kcal/mol per atom)

### H10SiO4F6
Space group P2_1/c (No. 14), 42 atoms in the conventional cell
Cell: a = 5.967 Å, b = 9.917 Å, c = 6.370 Å, β = 104.20 °
Si ×2 at 0.5000 0.5000 0.0000
H ×4 at 0.2929 0.6234 0.5897
H ×4 at 0.3333 0.6153 0.3496
H ×4 at 0.0866 0.6874 0.3774
H ×4 at 0.7661 0.7308 0.2624
H ×4 at 0.9018 0.8575 0.3645
O ×4 at 0.2155 0.6127 0.4344
O ×4 at 0.9132 0.7768 0.2812
F ×4 at 0.4405 0.6337 0.8304
F ×4 at 0.2203 0.4836 0.9892
F ×4 at 0.4697 0.3948 0.7834
Volume 182.7 Å³ per formula unit, formation energy -882 kcal/mol